Polymorphs of TmS2 (calculated, ±1.9 kJ/mol)

A) P-1, 67.3 Å³ per formula unit, relative energy 0.0 kJ/mol
   Tm: 8 S at 2.65–3.62 Å
   S: 4 Tm at 2.65–2.72 Å
   S: 1 S at 2.13 Å, 4 Tm at 2.78–3.62 Å

B) P4/nmm, 56.1 Å³ per formula unit, relative energy 19.0 kJ/mol
   Tm: 9 S at 2.78–2.85 Å
   S: 4 Tm at 2.85 Å
   S: 5 Tm at 2.78 Å